# Relaxed crystal structure (calculated, from a machine-learned potential, ±5 kJ/mol per atom)

Er3TlC
Space group R3m (No. 160), 15 atoms in the conventional cell
Cell: a = 8.557 Å, c = 9.250 Å
Er ×9 at 0.2694 0.1347 0.7334; neighbours 1 C at 2.17 Å, 2 Tl at 3.03–3.10 Å, 6 Er at 3.46–4.04 Å
Tl ×3 at 0.6667 0.3333 0.8097; neighbours 6 Er at 3.03–3.10 Å
C ×3 at 0.6667 0.3333 0.1581; neighbours 3 Er at 2.17 Å
Volume 195.4 Å³ per formula unit, formation energy 256 kJ/mol